Mo8P6O49 polymorphs (computed, from a machine-learned potential, ±7 meV/atom)

A) P-1, 945.2 Å³ per formula unit, relative energy 0 meV/atom
   Mo: 5 to 6 O at 1.66–2.19 Å
   P: 4 O at 1.45–1.61 Å
   O: 0 to 2 Mo at 1.66–2.19 Å, 0 to 1 P at 1.45–1.61 Å, 0 to 1 O at 1.21 Å

B) P-1, 1002.5 Å³ per formula unit, relative energy 5 meV/atom
   Mo: 5 to 6 O at 1.65–2.16 Å
   P: 4 O at 1.45–1.62 Å
   O: 0 to 2 Mo at 1.65–2.16 Å, 0 to 1 P at 1.45–1.62 Å, 0 to 1 O at 1.21 Å

* * *

Mo9Se11 polymorphs (±3 kcal/mol)

1) Cmcm, 429.7 Å³ per formula unit, energy above the lowest 0.0 kcal/mol; a = 11.996 Å, b = 13.064 Å, c = 10.969 Å
   Mo: 4 to 5 Se at 2.51–2.70 Å, 4 to 6 Mo at 2.66–2.76 Å
   Se: 3 to 4 Mo at 2.51–2.70 Å

2) P6_3/m, 459.0 Å³ per formula unit, energy above the lowest 1.9 kcal/mol; a = 9.352 Å, c = 12.119 Å
   Mo: 4 to 5 Se at 2.52–2.70 Å, 4 to 6 Mo at 2.67–2.80 Å
   Se: 3 to 4 Mo at 2.52–2.70 Å

* * *

MoAl5 polymorphs (±0.9 kcal/mol)

a) P6_322, 91.2 Å³ per formula unit, energy above the lowest 0.0 kcal/mol; a = 4.882 Å, c = 8.835 Å
   Al: 9 to 10 Al at 2.74–2.86 Å, 2 to 3 Mo at 2.74–2.82 Å
   Mo: 12 Al at 2.74–2.82 Å
b) R-3c, 91.4 Å³ per formula unit, energy above the lowest 0.5 kcal/mol; a = 4.923 Å, c = 26.125 Å
   Al: 9 to 10 Al at 2.71–2.95 Å, 2 to 3 Mo at 2.71–2.84 Å
   Mo: 12 Al at 2.71–2.84 Å
c) P321, 91.3 Å³ per formula unit, energy above the lowest 0.3 kcal/mol; a = 4.908 Å, c = 43.773 Å
   Al: 9 to 10 Al at 2.70–2.94 Å, 2 to 3 Mo at 2.69–2.84 Å
   Mo: 12 Al at 2.69–2.84 Å